Crystal structures (computed, ±5 kJ/mol per atom)

MoPNCl6O
Space group P2_1/c (No. 14), 80 atoms in the conventional cell
Cell: a = 11.390 Å, b = 14.725 Å, c = 13.165 Å, β = 118.86 °
Mo ×4 at 0.7625 0.9815 0.5606; neighbours 2 N at 1.67–2.15 Å, 3 Cl at 2.28–2.32 Å, 1 O at 2.32 Å
Mo ×4 at 0.4801 0.6798 0.0185; neighbours 2 N at 1.67–2.16 Å, 3 Cl at 2.29–2.31 Å, 1 O at 2.36 Å
P ×4 at 0.7180 0.1190 0.0288; neighbours 1 O at 1.47 Å, 3 Cl at 1.96 Å
P ×4 at 0.0739 0.2641 0.9252; neighbours 1 O at 1.46 Å, 3 Cl at 1.97 Å
N ×4 at 0.3252 0.5784 0.9725; neighbours 2 Mo at 1.67–2.16 Å
N ×4 at 0.4025 0.3950 0.9675; neighbours 2 Mo at 1.67–2.15 Å
Cl ×4 at 0.3899 0.3088 0.4325; neighbours 1 Mo at 2.30 Å
Cl ×4 at 0.3168 0.5704 0.3487; neighbours 1 P at 1.97 Å
Cl ×4 at 0.0967 0.7023 0.0805; neighbours 1 P at 1.97 Å
Cl ×4 at 0.0252 0.5290 0.8873; neighbours 1 Mo at 2.28 Å
Cl ×4 at 0.5087 0.1548 0.3038; neighbours 1 Mo at 2.31 Å
Cl ×4 at 0.1857 0.2886 0.5800; neighbours 1 P at 1.97 Å
Cl ×4 at 0.9089 0.0918 0.0841; neighbours 1 P at 1.97 Å
Cl ×4 at 0.3761 0.8089 0.3203; neighbours 1 Mo at 2.29 Å
Cl ×4 at 0.3030 0.4389 0.1282; neighbours 1 Mo at 2.31 Å
Cl ×4 at 0.0276 0.1629 0.8149; neighbours 1 P at 1.97 Å
Cl ×4 at 0.3818 0.9597 0.1067; neighbours 1 P at 1.96 Å
Cl ×4 at 0.2098 0.4715 0.7531; neighbours 1 Mo at 2.32 Å
O ×4 at 0.1373 0.3391 0.8965; neighbours 1 P at 1.46 Å, 1 Mo at 2.32 Å
O ×4 at 0.6895 0.2163 0.0054; neighbours 1 P at 1.47 Å, 1 Mo at 2.36 Å
Volume 241.7 Å³ per formula unit, formation energy -961 kJ/mol

Li2VC2O6
Space group P2_1/c (No. 14), 22 atoms in the conventional cell
Cell: a = 4.821 Å, b = 5.691 Å, c = 9.245 Å, β = 119.16 °
Li ×4 at 0.1824 0.7599 0.7008; neighbours 4 O at 1.88–2.14 Å
V ×2 at 0.5000 0.5000 0.0000; neighbours 6 O at 2.12–2.15 Å
C ×4 at 0.8698 0.7094 0.3650; neighbours 3 O at 1.27–1.30 Å
O ×4 at 0.8677 0.5969 0.2426; neighbours 1 C at 1.30 Å, 2 Li at 1.92–2.14 Å, 1 V at 2.15 Å
O ×4 at 0.1365 0.7713 0.4875; neighbours 1 C at 1.28 Å, 1 Li at 1.88 Å, 1 V at 2.14 Å
O ×4 at 0.6109 0.7464 0.8643; neighbours 1 C at 1.27 Å, 1 Li at 1.88 Å, 1 V at 2.12 Å
Volume 110.8 Å³ per formula unit, formation energy -2095 kJ/mol

Zr3V9Ge10
Space group Cm (No. 8), 44 atoms in the conventional cell
Cell: a = 18.299 Å, b = 5.107 Å, c = 7.831 Å, β = 115.18 °
Zr ×2 at 0.6420 0.5000 0.2601; neighbours 7 Ge at 2.67–2.91 Å, 8 V at 3.06–3.57 Å, 2 Zr at 3.15 Å
Zr ×2 at 0.8578 0.5000 0.9698; neighbours 7 Ge at 2.69–2.87 Å, 10 V at 3.09–3.59 Å
Zr ×2 at 0.6427 0.0000 0.0262; neighbours 7 Ge at 2.67–2.88 Å, 8 V at 3.07–3.59 Å, 2 Zr at 3.15 Å
V ×4 at 0.8102 0.7505 0.3073; neighbours 6 Ge at 2.52–2.69 Å, 5 V at 2.55–3.39 Å, 3 Zr at 3.18–3.37 Å
V ×4 at 0.6910 0.2516 0.6894; neighbours 6 Ge at 2.53–2.67 Å, 5 V at 2.54–3.14 Å, 3 Zr at 3.17–3.37 Å
V ×2 at 0.5638 0.0000 0.3187; neighbours 7 Ge at 2.46–2.85 Å, 4 Zr at 3.06–3.59 Å, 4 V at 3.12–3.31 Å
V ×2 at 0.9363 0.5000 0.6817; neighbours 7 Ge at 2.47–2.80 Å, 6 V at 3.08–3.31 Å, 2 Zr at 3.15–3.59 Å
V ×2 at 0.5633 0.5000 0.8079; neighbours 7 Ge at 2.46–2.84 Å, 3 Zr at 3.07–3.21 Å, 5 V at 3.13–3.61 Å
V ×2 at 0.9366 0.0000 0.1949; neighbours 7 Ge at 2.46–2.83 Å, 5 V at 3.08–3.31 Å, 3 Zr at 3.09–3.57 Å
V ×2 at 0.8558 0.0000 0.7421; neighbours 7 Ge at 2.58–2.88 Å, 8 V at 3.08–3.61 Å, 2 Zr at 3.11 Å
Ge ×2 at 0.9320 0.0000 0.5309; neighbours 7 V at 2.46–2.80 Å, 1 Ge at 2.61 Å
Ge ×2 at 0.5643 0.5000 0.4820; neighbours 6 V at 2.46–2.85 Å, 3 Ge at 2.61–2.87 Å, 1 Zr at 2.67 Å
Ge ×2 at 0.9353 0.5000 0.3494; neighbours 6 V at 2.46–2.83 Å, 1 Ge at 2.54 Å, 1 Zr at 2.69 Å
Ge ×2 at 0.5655 0.0000 0.6501; neighbours 6 V at 2.48–2.84 Å, 3 Ge at 2.54–2.87 Å, 1 Zr at 2.67 Å
Ge ×4 at 0.9984 0.2472 0.9975; neighbours 2 Ge at 2.52–2.58 Å, 5 V at 2.59–2.82 Å, 3 Zr at 2.80–2.86 Å
Ge ×2 at 0.7151 0.0000 0.4222; neighbours 6 V at 2.53–2.72 Å, 3 Zr at 2.81–2.91 Å
Ge ×2 at 0.7887 0.5000 0.5819; neighbours 7 V at 2.47–2.88 Å, 2 Zr at 2.75–2.79 Å
Ge ×2 at 0.7121 0.5000 0.0070; neighbours 5 V at 2.50–2.67 Å, 4 Zr at 2.78–2.88 Å
Ge ×2 at 0.7894 0.0000 0.9866; neighbours 6 V at 2.49–2.69 Å, 3 Zr at 2.83–2.87 Å
Volume 331.1 Å³ per formula unit, formation energy -1185 kJ/mol